Crystal structure (computed, ±0.7 kcal/mol per atom)

### Na8MgW2N4O4
Space group P1 (No. 1), 19 atoms in the conventional cell
Cell: a = 5.922 Å, b = 5.939 Å, c = 9.145 Å, α = 76.47 °, β = 76.03 °, γ = 73.25 °
Na ×1 at 0.6956 0.4318 0.9345
Na ×1 at 0.3300 0.8561 0.0596
Na ×1 at 0.7352 0.3271 0.6081
Na ×1 at 0.2326 0.4632 0.4113
Na ×1 at 0.7618 0.0642 0.2472
Na ×1 at 0.1849 0.9421 0.5028
Na ×1 at 0.9556 0.8836 0.9003
Na ×1 at 0.2487 0.3423 0.1161
Mg ×1 at 0.6007 0.8085 0.6434
W ×1 at 0.7578 0.5592 0.2766
W ×1 at 0.2106 0.3783 0.7568
N ×1 at 0.9592 0.5914 0.6767
N ×1 at 0.5973 0.7250 0.4297
N ×1 at 0.3719 0.1626 0.6313
N ×1 at 0.9434 0.2788 0.3568
O ×1 at 0.5410 0.4721 0.1906
O ×1 at 0.0813 0.2218 0.9446
O ×1 at 0.4072 0.5690 0.7758
O ×1 at 0.9892 0.7149 0.1522
Volume 294.2 Å³ per formula unit, formation energy -474 kcal/mol